## Numbers of O neighbours of Hf, 3782 sites with O alone (computed, from a machine-learned potential)

| neighbours | share |
| --- | --- |
| 6 | 96% |
| other | 4% |


## Mixtures of solids and their lowest-energy products at 0 K

HfO2 + BaO ⟶ BaHfO3   -1.35 ± 0.08 eV
2 CdO + Np ⟶ 2 Cd + NpO2   -5.71 ± 0.1 eV
MnI2 + BaI2: no products of lower energy found
HfBr4 + FeBr2: no products of lower energy found
Y2O3 + Mo: no products of lower energy found
IrCl3 + CCl3: no products of lower energy found
3 H2Se + 2 Pm ⟶ 3 H2 + Pm2Se3   -11.20 ± 0.6 eV
PCl3 + YbCl3: no products of lower energy found
PdF4 + 4 Cs ⟶ Pd + 4 CsF   -17.35 ± 0.18 eV
HoF3 + YF3: no products of lower energy found


HfO2 + MnO: no products of lower energy found

TmI3 + Ni: no products of lower energy found

Al2S3 + 2 Pu → 2 Al + Pu2S3
Formation energies (eV): Al2S3 -6.615; Pu 0.000; Al 0.000; Pu2S3 -10.869.
ΔE = 2×(0.000) + 1×(-10.869) − 1×(-6.615) − 2×(0.000) ≈ -4.25 ± 0.6 eV

PbI2 + CdI2: no products of lower energy found

WBr4 + NdBr3: no products of lower energy found

AcBr3 + AlBr3: no products of lower energy found

6 CuTe + 3 Ti → 4 Cu + Ti2Te3 + TiCu2Te3
Formation energies (eV): CuTe -0.26; Ti 0.00; Cu 0.00; Ti2Te3 -4.30; TiCu2Te3 -3.13.
ΔE = 4×(0.00) + 1×(-4.30) + 1×(-3.13) − 6×(-0.26) − 3×(0.00) = -5.87 ± 0.6 eV

KF + UF6: no products of lower energy found

GeBr4 + 4 K → Ge + 4 KBr
Formation energies (eV): GeBr4 -3.58; K 0.00; Ge 0.00; KBr -4.01.
ΔE = 1×(0.00) + 4×(-4.01) − 1×(-3.58) − 4×(0.00) = -12.46 ± 0.18 eV

Ce2Se3 + BaSe: no products of lower energy found


HfO2 + V: no products of lower energy found
Al2Se3 + 3 Eu → 2 Al + 3 EuSe   -8.93 ± 0.3 eV


## Crystal structures of Pb5Hf4TiO15 (±4 kcal/mol)

A) P1, 442.4 Å³ per formula unit, energy above the lowest 77.6 kcal/mol; a = 7.517 Å, b = 7.658 Å, c = 9.106 Å, α = 110.1 °, β = 105.0 °, γ = 104.1 °
   Hf: 5 to 6 O at 1.94–2.36 Å
   Ti: 5 O at 1.80–2.09 Å
   Pb: 3 to 5 O at 2.12–3.03 Å
   O: 0 to 1 Ti at 1.80–2.09 Å, 1 to 2 Hf at 1.94–2.36 Å, 1 to 2 Pb at 2.12–3.03 Å

B) P1, 344.8 Å³ per formula unit, energy above the lowest 0.0 kcal/mol; a = 5.824 Å, b = 10.000 Å, c = 12.934 Å, α = 75.1 °, β = 77.5 °, γ = 73.5 °
   Hf: 6 O at 1.99–2.25 Å
   Ti: 6 O at 1.86–2.14 Å
   Pb: 7 to 8 O at 2.39–3.08 Å
   O: 1 to 2 Hf at 1.99–2.25 Å, 2 to 3 Pb at 2.39–3.08 Å, 0 to 1 Ti at 1.86–2.14 Å


## Crystal structures of K10PbHf3Mo12O48 (±11 kcal/mol)

a) R-3, 1221.7 Å³ per formula unit, energy above the lowest 0.0 kcal/mol
   K: 9 to 10 O at 2.73–3.53 Å
   Hf: 6 O at 2.04–2.08 Å
   Mo: 4 O at 1.72–1.84 Å
   Pb: 6 O at 2.51 Å
   O: 1 Mo at 1.72–1.84 Å, 1 to 3 K at 2.73–3.53 Å, 0 to 1 Pb at 2.51 Å, 0 to 1 Hf at 2.04–2.08 Å

b) P1, 1132.8 Å³ per formula unit, energy above the lowest 869.1 kcal/mol
   K: 5 to 11 O at 2.49–3.52 Å
   Hf: 6 to 7 O at 1.83–2.77 Å
   Mo: 4 to 7 O at 1.69–2.65 Å, 0 to 1 Pb at 2.76 Å
   Pb: 1 Mo at 2.76 Å, 3 O at 2.94–2.99 Å
   O: 0 to 2 Mo at 1.69–2.65 Å, 0 to 1 Hf at 1.83–2.77 Å, 1 to 4 K at 2.49–3.52 Å, 0 to 1 O at 1.47–1.50 Å, 0 to 1 Pb at 2.94–2.99 Å